## Median bond lengths in relaxed crystals (computed, machine-learned potential)

| bond | neighbours | average length, median (Å) | average length, middle 80% (Å) | crystals | example |
| --- | --- | --- | --- | --- | --- |
| Co(II)–F | 6 | 2.03 | 2.02–2.06 | 50 | KCoF3 |


| bond | neighbours | average length, median (Å) | average length, middle 80% (Å) | crystals | example |
| --- | --- | --- | --- | --- | --- |
| Co–F | 4 | 1.95 | 1.70–2.09 | 5 | Co3PtF6 |
| Co–F | 6 | 2.00 | 1.83–2.05 | 191 | LiCoF4 |


bond: Co(V)–O
neighbours: 6
average length, median (Å): 1.86
average length, middle 80% (Å): 1.82–1.91
crystals: 9
example: AgCoO3


bond       neighbours  average length, median (Å)  average length, middle 80% (Å)  crystals  example
Cr(III)–O  4           1.89                        1.86–1.92                       18        Na5CrO4
Cr(III)–O  5           1.92                        1.91–1.96                       11        Li3Cr3P4O16
Cr(III)–O  6           1.98                        1.96–2.01                       229       Li3CrP2O8


| bond | neighbours | average length, median (Å) | average length, middle 80% (Å) | crystals | example |
| --- | --- | --- | --- | --- | --- |
| Cu–N | 2 | 1.87 | 1.81–1.90 | 44 | SrCuN |
| Cu–N | 3 | 1.95 | 1.88–2.06 | 15 | CuSi7N10 |
| Cu–N | 4 | 2.02 | 1.95–2.11 | 60 | Li2CuH14C4N6O8 |


| bond | neighbours | average length, median (Å) | average length, middle 80% (Å) | crystals | example |
| --- | --- | --- | --- | --- | --- |
| Cu(III)–O | 4 | 1.84 | 1.82–1.91 | 61 | Cu3Al5O12 |
| Cu(III)–O | 5 | 2.00 | 1.92–2.05 | 7 | Ba2Cu3AlO8 |
| Cu(III)–O | 6 | 1.96 | 1.92–2.00 | 27 | Cu2O3 |